## Solid-state reactions, energies at 0 K (computed)

Sr3N2 + 2 AlN → Sr3Al2N4   -1.06 ± 0.3 eV
3 CsBr + AlBr3 → Cs3AlBr6   0.03 ± 0.07 eV
K2O + CoO → K2CoO2   -0.85 ± 0.08 eV
CoF3 + ZnF2 → ZnCoF5   0.25 ± 0.05 eV
PdF4 + MgF2 → MgPdF6   -0.48 ± 0.06 eV
Li3N + Ca3N2 → 3 LiCaN   -0.47 ± 0.3 eV